Relaxed crystal structure (calculated, ±0.7 kcal/mol per atom)

Li3FeF6
Space group R-3 (No. 148), 60 atoms in the conventional cell
Cell: a = 8.426 Å, c = 9.982 Å
Li ×18 at 0.2281 0.9605 0.7127; neighbours 6 F at 1.89–2.21 Å
Fe ×3 at 0.0000 0.0000 0.0000; neighbours 6 F at 1.92 Å
Fe ×3 at 0.0000 0.0000 0.5000; neighbours 6 F at 1.92 Å
F ×18 at 0.3558 0.8674 0.5619; neighbours 3 Li at 1.89–2.21 Å, 1 Fe at 1.92 Å
F ×18 at 0.1704 0.9841 0.3813; neighbours 1 Fe at 1.92 Å, 3 Li at 1.95–2.18 Å
Volume 102.3 Å³ per formula unit, formation energy -681 kcal/mol